Crystal structure (computed, from a machine-learned potential, ±0.03 eV per atom)

### Li2V2OF5
Space group P1 (No. 1), 10 atoms in the conventional cell
Cell: a = 5.059 Å, b = 5.068 Å, c = 5.461 Å, α = 62.71 °, β = 63.07 °, γ = 61.54 °
Li ×1 at 0.6541 0.6034 0.1080; neighbours 1 O at 1.88 Å, 4 F at 1.89–2.26 Å
Li ×1 at 0.1085 0.1584 0.5836; neighbours 4 F at 1.89–2.26 Å, 1 O at 2.13 Å
V ×1 at 0.8528 0.8715 0.4456; neighbours 1 O at 1.79 Å, 5 F at 1.97–2.07 Å
V ×1 at 0.3383 0.3375 0.9683; neighbours 1 O at 2.00 Å, 5 F at 2.08–2.11 Å
O ×1 at 0.9553 0.2225 0.2502; neighbours 2 V at 1.79–2.00 Å, 2 Li at 1.88–2.13 Å
F ×1 at 0.4413 0.0799 0.7117; neighbours 1 Li at 1.91 Å, 2 V at 2.03–2.08 Å
F ×1 at 0.7440 0.4689 0.7300; neighbours 2 Li at 1.89–2.25 Å, 2 V at 2.07–2.11 Å
F ×1 at 0.2488 0.5772 0.2392; neighbours 2 Li at 1.89–2.26 Å, 2 V at 2.04–2.09 Å
F ×1 at 0.6009 0.9298 0.2239; neighbours 1 Li at 1.90 Å, 2 V at 1.97–2.10 Å
F ×1 at 0.0560 0.7510 0.7396; neighbours 2 Li at 1.94–2.26 Å, 2 V at 2.00–2.09 Å
Volume 104.3 Å³ per formula unit, formation energy -29.36 eV per formula unit

Crystal structures (±5 kJ/mol per atom)

Mg6AlSb
Space group Amm2 (No. 38), 16 atoms in the conventional cell
Cell: a = 5.227 Å, b = 6.133 Å, c = 10.918 Å
Mg ×4; neighbours 2 Al at 3.01–3.25 Å, 8 Mg at 3.06–3.27 Å, 2 Sb at 3.11 Å
Mg ×2; neighbours 2 Al at 3.07 Å, 10 Mg at 3.09–3.20 Å
Mg ×4; neighbours 8 Mg at 3.01–3.27 Å, 2 Al at 3.08 Å, 2 Sb at 3.12–3.15 Å
Mg ×2; neighbours 2 Sb at 3.07 Å, 10 Mg at 3.08–3.20 Å
Al ×2; neighbours 10 Mg at 3.01–3.25 Å
Sb ×2; neighbours 10 Mg at 3.07–3.15 Å
Volume 175.0 Å³ per formula unit, formation energy -36 kJ/mol

ZrV2
Space group Fd-3m (No. 227), 24 atoms in the conventional cell
Cell: a = 7.379 Å
Zr ×8; neighbours 12 V at 3.06 Å, 4 Zr at 3.20 Å
V ×16; neighbours 6 V at 2.61 Å, 6 Zr at 3.06 Å
Volume 50.2 Å³ per formula unit, formation energy 13 kJ/mol

NaCr2S4
Space group P2/m (No. 10), 7 atoms in the conventional cell
Cell: a = 5.770 Å, b = 3.423 Å, c = 6.822 Å, β = 90.46 °
Na ×1; neighbours 6 S at 2.83–2.85 Å
Cr ×1; neighbours 6 S at 2.37 Å
Cr ×1; neighbours 6 S at 2.37 Å
S ×2; neighbours 3 Cr at 2.37 Å, 1 Na at 2.85 Å
S ×2; neighbours 3 Cr at 2.37–2.38 Å, 2 Na at 2.83 Å
Volume 134.7 Å³ per formula unit, formation energy -626 kJ/mol

NiPd2Cu
Space group I4/mmm (No. 139), 8 atoms in the conventional cell
Cell: a = 3.912 Å, c = 6.782 Å
Cu ×2; neighbours 8 Pd at 2.59 Å, 4 Ni at 2.77 Å
Ni ×2; neighbours 8 Pd at 2.59 Å, 4 Cu at 2.77 Å
Pd ×4; neighbours 4 Ni at 2.59 Å, 4 Cu at 2.59 Å, 6 Pd at 2.77–3.39 Å
Volume 51.9 Å³ per formula unit, formation energy -28 kJ/mol

LiMnF4
Space group Cmcm (No. 63), 24 atoms in the conventional cell
Cell: a = 3.791 Å, b = 9.743 Å, c = 7.601 Å
Li ×4; neighbours 5 F at 1.85–2.33 Å
Mn ×4; neighbours 6 F at 1.80–2.07 Å
F ×4; neighbours 2 Mn at 1.90 Å
F ×8; neighbours 1 Mn at 1.80 Å, 2 Li at 2.33 Å
F ×4; neighbours 1 Li at 1.85 Å, 2 Mn at 2.07 Å
Volume 70.2 Å³ per formula unit, formation energy -1629 kJ/mol

BaCaNdBiO6
Space group F-43m (No. 216), 40 atoms in the conventional cell
Cell: a = 8.619 Å
Ba ×4; neighbours 12 O at 3.05 Å
Ca ×4; neighbours 12 O at 3.05 Å
Nd ×4; neighbours 6 O at 2.25 Å
Bi ×4; neighbours 6 O at 2.06 Å
O ×24; neighbours 1 Bi at 2.06 Å, 1 Nd at 2.25 Å, 2 Ca at 3.05 Å, 2 Ba at 3.05 Å
Volume 160.0 Å³ per formula unit, formation energy -2405 kJ/mol